## Relaxed crystal structures (calculated, ±0.9 kcal/mol per atom)

ThUSe2
Space group P4/mmm (No. 123), 4 atoms in the conventional cell
Cell: a = 4.125 Å, c = 5.837 Å
Th ×1 at 0.0000 0.0000 0.0000; neighbours 6 Se at 2.92 Å
U ×1 at 0.5000 0.5000 0.5000; neighbours 6 Se at 2.92 Å
Se ×1 at 0.5000 0.5000 0.0000; neighbours 4 Th at 2.92 Å, 2 U at 2.92 Å
Se ×1 at 0.0000 0.0000 0.5000; neighbours 4 U at 2.92 Å, 2 Th at 2.92 Å
Volume 99.3 Å³ per formula unit, formation energy -147 kcal/mol

Ba2Cu4SmO8
Space group Cmmm (No. 65), 30 atoms in the conventional cell
Cell: a = 3.869 Å, b = 27.122 Å, c = 3.853 Å
Ba ×4 at 0.5000 0.3643 0.0000; neighbours 10 O at 2.74–2.95 Å
Sm ×2 at 0.0000 0.0000 0.0000; neighbours 8 O at 2.42 Å
Cu ×4 at 0.5000 0.0628 0.5000; neighbours 5 O at 1.94–2.25 Å
Cu ×4 at 0.5000 0.2131 0.5000; neighbours 4 O at 1.83–1.94 Å
O ×4 at 0.5000 0.1457 0.5000; neighbours 2 Cu at 1.83–2.25 Å, 4 Ba at 2.74 Å
O ×4 at 0.5000 0.4463 0.5000; neighbours 2 Cu at 1.95 Å, 2 Sm at 2.42 Å, 2 Ba at 2.94 Å
O ×4 at 0.5000 0.2821 0.5000; neighbours 3 Cu at 1.87–1.94 Å, 2 Ba at 2.95 Å
O ×4 at 0.5000 0.0539 0.0000; neighbours 2 Cu at 1.94 Å, 2 Sm at 2.42 Å, 2 Ba at 2.94 Å
Volume 202.1 Å³ per formula unit, formation energy -667 kcal/mol

Ti3S4
Space group P3m1 (No. 156), 7 atoms in the conventional cell
Cell: a = 3.439 Å, c = 11.556 Å
Ti ×1 at 0.0000 0.0000 0.3879; neighbours 6 S at 2.40–2.54 Å
Ti ×1 at 0.0000 0.0000 0.1134; neighbours 6 S at 2.39–2.55 Å
Ti ×1 at 0.3333 0.6667 0.8740; neighbours 6 S at 2.42–2.45 Å
S ×1 at 0.3333 0.6667 0.2514; neighbours 6 Ti at 2.54 Å
S ×1 at 0.0000 0.0000 0.7549; neighbours 3 Ti at 2.42 Å
S ×1 at 0.6667 0.3333 0.5047; neighbours 3 Ti at 2.40 Å
S ×1 at 0.6667 0.3333 0.9987; neighbours 6 Ti at 2.39–2.45 Å
Volume 118.4 Å³ per formula unit, formation energy -238 kcal/mol

DyAsTe
Space group Pnma (No. 62), 12 atoms in the conventional cell
Cell: a = 7.502 Å, b = 4.017 Å, c = 9.805 Å
Dy ×4 at 0.7302 0.7500 0.3424; neighbours 4 As at 2.98–3.13 Å, 5 Te at 3.09–3.20 Å, 4 Dy at 4.02–4.17 Å
Te ×4 at 0.5850 0.7500 0.6492; neighbours 5 Dy at 3.09–3.20 Å
As ×4 at 0.5962 0.7500 0.0399; neighbours 2 As at 2.59 Å, 4 Dy at 2.98–3.13 Å
Volume 73.9 Å³ per formula unit, formation energy -96 kcal/mol

SrFePO4F2
Space group P2_1/c (No. 14), 36 atoms in the conventional cell
Cell: a = 5.181 Å, b = 12.143 Å, c = 7.713 Å, β = 117.90 °
Sr ×4 at 0.1485 0.7955 0.1889; neighbours 3 F at 2.51–2.56 Å, 7 O at 2.59–2.90 Å
Fe ×2 at 0.0000 0.0000 0.5000; neighbours 4 O at 1.91–2.03 Å, 2 F at 1.99 Å
Fe ×2 at 0.5000 0.5000 0.5000; neighbours 4 F at 1.92–1.95 Å, 2 O at 1.97 Å
P ×4 at 0.6309 0.6153 0.1954; neighbours 4 O at 1.51–1.56 Å
O ×4 at 0.2947 0.8773 0.5571; neighbours 1 P at 1.56 Å, 1 Fe at 2.03 Å, 2 Sr at 2.59–2.76 Å
O ×4 at 0.7381 0.7200 0.3133; neighbours 1 P at 1.51 Å, 3 Sr at 2.68–2.89 Å
O ×4 at 0.2242 0.3978 0.9368; neighbours 1 P at 1.53 Å, 1 Fe at 1.91 Å, 1 Sr at 2.90 Å
O ×4 at 0.6861 0.5140 0.3291; neighbours 1 P at 1.54 Å, 1 Fe at 1.97 Å, 1 Sr at 2.81 Å
F ×4 at 0.3320 0.8547 0.9472; neighbours 1 Fe at 1.92 Å, 2 Sr at 2.54–2.56 Å
F ×4 at 0.1619 0.4418 0.2715; neighbours 2 Fe at 1.95–1.99 Å, 1 Sr at 2.51 Å
Volume 107.2 Å³ per formula unit, formation energy -604 kcal/mol

CrAuO2
Space group P6_3/mmc (No. 194), 8 atoms in the conventional cell
Cell: a = 2.988 Å, c = 12.166 Å
Cr ×2 at 0.0000 0.0000 0.0000; neighbours 6 O at 1.99 Å
Au ×2 at 0.6667 0.3333 0.7500; neighbours 2 O at 2.06 Å
O ×4 at 0.3333 0.6667 0.4190; neighbours 3 Cr at 1.99 Å, 1 Au at 2.06 Å
Volume 47.0 Å³ per formula unit, formation energy -139 kcal/mol